# Crystal structure (computed, ±0.03 eV per atom)

### MoWTeSe2S
Space group P3m1 (No. 156), 12 atoms in the conventional cell
Cell: a = 3.296 Å, c = 35.429 Å
Te ×1 at 0.3333 0.6667 0.4118; neighbours 3 Mo at 2.68 Å, 6 Te at 3.30 Å
Te ×1 at 0.3333 0.6667 0.5184; neighbours 3 Mo at 2.68 Å, 6 Te at 3.30 Å
Mo ×1 at 0.0000 0.0000 0.1015; neighbours 6 Se at 2.52 Å
Mo ×1 at 0.0000 0.0000 0.4651; neighbours 6 Te at 2.68 Å, 6 Mo at 3.30 Å
W ×1 at 0.3333 0.6667 0.2779; neighbours 6 S at 2.44 Å
W ×1 at 0.3333 0.6667 0.6584; neighbours 6 Se at 2.53 Å
Se ×1 at 0.0000 0.0000 0.7054; neighbours 3 W at 2.53 Å
Se ×1 at 0.3333 0.6667 0.0547; neighbours 3 Mo at 2.52 Å
Se ×1 at 0.3333 0.6667 0.1483; neighbours 3 Mo at 2.52 Å
Se ×1 at 0.0000 0.0000 0.6114; neighbours 3 W at 2.53 Å
S ×1 at 0.0000 0.0000 0.3209; neighbours 3 W at 2.44 Å
S ×1 at 0.0000 0.0000 0.2349; neighbours 3 W at 2.44 Å
Volume 166.7 Å³ per formula unit, formation energy -3.57 eV per formula unit

---

# Crystal structures (±0.7 kcal/mol per atom)

### MoWTeSeS2
Space group P3m1 (No. 156), 12 atoms in the conventional cell
Cell: a = 3.267 Å, c = 34.026 Å
Te ×1 at 0.0000 0.0000 0.7134
Te ×1 at 0.0000 0.0000 0.6014
Mo ×1 at 0.0000 0.0000 0.1000
Mo ×1 at 0.3333 0.6667 0.2837
W ×1 at 0.0000 0.0000 0.4617
W ×1 at 0.3333 0.6667 0.6575
Se ×1 at 0.3333 0.6667 0.0511
Se ×1 at 0.3333 0.6667 0.1491
S ×1 at 0.0000 0.0000 0.3286
S ×1 at 0.3333 0.6667 0.4167
S ×1 at 0.3333 0.6667 0.5067
S ×1 at 0.0000 0.0000 0.2389
Volume 157.2 Å³ per formula unit, formation energy -84 kcal/mol

### MoWTeSe2S
Space group P3m1 (No. 156), 12 atoms in the conventional cell
Cell: a = 3.300 Å, c = 34.594 Å
Te ×1 at 0.0000 0.0000 0.0418
Te ×1 at 0.0000 0.0000 0.1507
Mo ×1 at 0.6667 0.3333 0.0961
Mo ×1 at 0.0000 0.0000 0.2867
W ×1 at 0.6667 0.3333 0.4665
W ×1 at 0.0000 0.0000 0.6536
Se ×1 at 0.6667 0.3333 0.7016
Se ×1 at 0.0000 0.0000 0.4184
Se ×1 at 0.0000 0.0000 0.5146
Se ×1 at 0.6667 0.3333 0.6055
S ×1 at 0.6667 0.3333 0.3305
S ×1 at 0.6667 0.3333 0.2428
Volume 163.1 Å³ per formula unit, formation energy -80 kcal/mol

### MoW3Te2Se4S2
Space group P3m1 (No. 156), 12 atoms in the conventional cell
Cell: a = 3.303 Å, c = 34.600 Å
Te ×1 at 0.0000 0.0000 0.7097
Te ×1 at 0.0000 0.0000 0.6004
Mo ×1 at 0.0000 0.0000 0.4649
W ×1 at 0.0000 0.0000 0.0980
W ×1 at 0.3333 0.6667 0.2849
W ×1 at 0.3333 0.6667 0.6551
Se ×1 at 0.0000 0.0000 0.3330
Se ×1 at 0.3333 0.6667 0.0500
Se ×1 at 0.3333 0.6667 0.1461
Se ×1 at 0.0000 0.0000 0.2369
S ×1 at 0.3333 0.6667 0.4211
S ×1 at 0.3333 0.6667 0.5087
Volume 326.9 Å³ per formula unit, formation energy -146 kcal/mol

### Mo3WTe2Se2S4
Space group P3m1 (No. 156), 12 atoms in the conventional cell
Cell: a = 3.269 Å, c = 33.897 Å
Te ×1 at 0.6667 0.3333 0.7131
Te ×1 at 0.6667 0.3333 0.6007
Mo ×1 at 0.6667 0.3333 0.0999
Mo ×1 at 0.6667 0.3333 0.4619
Mo ×1 at 0.0000 0.0000 0.2841
W ×1 at 0.0000 0.0000 0.6570
Se ×1 at 0.0000 0.0000 0.0508
Se ×1 at 0.0000 0.0000 0.1491
S ×1 at 0.6667 0.3333 0.3291
S ×1 at 0.0000 0.0000 0.4169
S ×1 at 0.0000 0.0000 0.5069
S ×1 at 0.6667 0.3333 0.2391
Volume 313.7 Å³ per formula unit, formation energy -173 kcal/mol

### MoWTe2SeS
Space group P3m1 (No. 156), 12 atoms in the conventional cell
Cell: a = 3.352 Å, c = 36.202 Å
Te ×1 at 0.0000 0.0000 0.3408
Te ×1 at 0.3333 0.6667 0.0399
Te ×1 at 0.3333 0.6667 0.1429
Te ×1 at 0.0000 0.0000 0.2373
Mo ×1 at 0.0000 0.0000 0.0913
Mo ×1 at 0.0000 0.0000 0.4756
W ×1 at 0.3333 0.6667 0.2891
W ×1 at 0.3333 0.6667 0.6469
Se ×1 at 0.3333 0.6667 0.4303
Se ×1 at 0.3333 0.6667 0.5209
S ×1 at 0.0000 0.0000 0.6885
S ×1 at 0.0000 0.0000 0.6053
Volume 176.1 Å³ per formula unit, formation energy -62 kcal/mol

### Mo3WTe2Se2S4
Space group P3m1 (No. 156), 12 atoms in the conventional cell
Cell: a = 3.263 Å, c = 35.539 Å
Te ×1 at 0.6667 0.3333 0.3352
Te ×1 at 0.6667 0.3333 0.2282
Mo ×1 at 0.6667 0.3333 0.0953
Mo ×1 at 0.6667 0.3333 0.4745
Mo ×1 at 0.0000 0.0000 0.2817
W ×1 at 0.0000 0.0000 0.6514
Se ×1 at 0.0000 0.0000 0.4275
Se ×1 at 0.0000 0.0000 0.5215
S ×1 at 0.6667 0.3333 0.6945
S ×1 at 0.0000 0.0000 0.0523
S ×1 at 0.0000 0.0000 0.1383
S ×1 at 0.6667 0.3333 0.6083
Volume 327.8 Å³ per formula unit, formation energy -184 kcal/mol